# Relaxed crystal structures (calculated, ±5 kJ/mol per atom)

MgCo4S8
Space group Imm2 (No. 44), 26 atoms in the conventional cell
Cell: a = 6.399 Å, b = 6.906 Å, c = 9.827 Å
Mg ×2 at 0.5000 0.0000 0.6422
Co ×4 at 0.5000 0.2509 0.0016
Co ×4 at 0.7746 0.5000 0.7471
S ×4 at 0.5000 0.2873 0.7709
S ×4 at 0.7730 0.5000 0.5174
S ×4 at 0.0000 0.2558 0.7266
S ×4 at 0.2313 0.0000 0.4802
Volume 217.1 Å³ per formula unit, formation energy -672 kJ/mol

---

Mg2Mn3CrS8
Space group R-3m (No. 166), 42 atoms in the conventional cell
Cell: a = 7.213 Å, c = 17.720 Å
Mg ×6 at 0.6667 0.3333 0.4597
Mn ×9 at 0.6667 0.8333 0.3333
Cr ×3 at 0.3333 0.6667 0.1667
S ×18 at 0.3016 0.1508 0.4152
S ×6 at 0.3333 0.6667 0.4042
Volume 266.2 Å³ per formula unit, formation energy -1420 kJ/mol

---

NdPtIn3
Space group Pm-3n (No. 223), 40 atoms in the conventional cell
Cell: a = 9.644 Å
Nd ×2 at 0.5000 0.5000 0.5000
Nd ×6 at 0.7500 0.5000 0.0000
In ×24 at 0.5000 0.6523 0.8184
Pt ×8 at 0.7500 0.7500 0.7500
Volume 112.1 Å³ per formula unit, formation energy -360 kJ/mol

---

Pb5Al3F19
Space group P-1 (No. 2), 54 atoms in the conventional cell
Cell: a = 7.197 Å, b = 10.557 Å, c = 10.593 Å, α = 83.96 °, β = 70.57 °, γ = 71.12 °
Al ×2 at 0.2464 0.9983 0.0037
Al ×2 at 0.6703 0.4845 0.1724
Al ×2 at 0.8339 0.8320 0.4822
Pb ×2 at 0.7645 0.4535 0.5231
Pb ×2 at 0.7200 0.7204 0.8434
Pb ×2 at 0.0746 0.6733 0.1580
Pb ×2 at 0.2521 0.8472 0.6753
Pb ×2 at 0.4366 0.8497 0.2745
F ×2 at 0.4077 0.7186 0.4590
F ×2 at 0.0707 0.8294 0.3493
F ×2 at 0.7557 0.6181 0.1991
F ×2 at 0.8895 0.6616 0.4329
F ×2 at 0.2836 0.4783 0.0032
F ×2 at 0.6954 0.1690 0.9341
F ×2 at 0.7957 0.8351 0.0591
F ×2 at 0.6344 0.0657 0.1625
F ×2 at 0.7789 0.0030 0.5249
F ×2 at 0.1263 0.4627 0.2887
F ×2 at 0.6184 0.4441 0.3499
F ×2 at 0.0768 0.6341 0.8618
F ×2 at 0.9839 0.7683 0.5974
F ×2 at 0.6140 0.8127 0.6158
F ×1 at 0.0000 0.0000 0.0000
F ×2 at 0.4250 0.6500 0.8388
F ×2 at 0.8575 0.9400 0.8279
F ×2 at 0.4097 0.6036 0.2197
F ×2 at 0.3060 0.1095 0.6348
F ×1 at 0.5000 0.0000 0.0000
Volume 359.1 Å³ per formula unit, formation energy -7942 kJ/mol